Crystal structures (computed, ±0.05 eV per atom)

Na5P3O10
Space group C2/c (No. 15), 72 atoms in the conventional cell
Cell: a = 9.627 Å, b = 5.312 Å, c = 18.421 Å, β = 97.13 °
Na ×8 at 0.0765 0.7696 0.5661; neighbours 5 O at 2.28–2.99 Å
Na ×8 at 0.2144 0.1763 0.3247; neighbours 6 O at 2.30–2.95 Å
Na ×4 at 0.2500 0.2500 0.5000; neighbours 6 O at 2.33–2.41 Å
P ×8 at 0.0813 0.2733 0.9006; neighbours 4 O at 1.51–1.65 Å
P ×4 at 0.5000 0.8988 0.7500; neighbours 4 O at 1.49–1.60 Å
O ×8 at 0.3846 0.9494 0.0972; neighbours 1 P at 1.51 Å, 3 Na at 2.31–2.33 Å
O ×8 at 0.4580 0.3022 0.1864; neighbours 2 P at 1.60–1.65 Å, 1 Na at 2.58 Å
O ×8 at 0.1254 0.5427 0.7336; neighbours 1 P at 1.49 Å, 2 Na at 2.30–2.33 Å
O ×8 at 0.4526 0.2905 0.4365; neighbours 1 P at 1.51 Å, 5 Na at 2.35–2.99 Å
O ×8 at 0.2961 0.3968 0.0755; neighbours 1 P at 1.51 Å, 3 Na at 2.28–2.37 Å
Volume 233.7 Å³ per formula unit, formation energy -45.63 eV per formula unit

KLi4CrO5
Space group P-1 (No. 2), 22 atoms in the conventional cell
Cell: a = 5.519 Å, b = 5.730 Å, c = 8.133 Å, α = 79.85 °, β = 81.42 °, γ = 61.24 °
K ×2 at 0.8574 0.7441 0.5942; neighbours 11 O at 2.75–3.20 Å
Li ×2 at 0.2022 0.3606 0.9165; neighbours 4 O at 1.89–2.00 Å
Li ×2 at 0.6685 0.0012 0.8751; neighbours 5 O at 1.92–2.06 Å
Li ×2 at 0.7146 0.3843 0.9142; neighbours 4 O at 1.88–1.97 Å
Li ×2 at 0.5536 0.3279 0.6249; neighbours 4 O at 1.83–2.01 Å
Cr ×2 at 0.2262 0.9105 0.7781; neighbours 5 O at 1.67–1.87 Å
O ×2 at 0.0431 0.7358 0.9145; neighbours 1 Cr at 1.87 Å, 4 Li at 1.88–1.98 Å, 1 K at 2.92 Å
O ×2 at 0.4850 0.7676 0.9388; neighbours 1 Cr at 1.86 Å, 5 Li at 1.89–2.00 Å, 1 K at 3.20 Å
O ×2 at 0.3399 0.1706 0.7267; neighbours 3 Li at 1.83–2.06 Å, 1 Cr at 1.84 Å, 3 K at 2.85–3.20 Å
O ×2 at 0.8818 0.1745 0.7271; neighbours 1 Cr at 1.82 Å, 3 Li at 1.85–2.02 Å, 3 K at 2.87–3.20 Å
O ×2 at 0.3644 0.7271 0.6184; neighbours 1 Cr at 1.67 Å, 2 Li at 2.00 Å, 3 K at 2.75–2.98 Å
Volume 110.7 Å³ per formula unit, formation energy -22.45 eV per formula unit

Mg6MnFeO8
Space group P4/mmm (No. 123), 16 atoms in the conventional cell
Cell: a = 4.234 Å, c = 8.491 Å
Mg ×1 at 0.5000 0.5000 0.5000; neighbours 6 O at 2.06–2.12 Å
Mg ×1 at 0.0000 0.0000 0.5000; neighbours 6 O at 2.08–2.12 Å
Mg ×4 at 0.0000 0.5000 0.7465; neighbours 6 O at 2.09–2.15 Å
Mn ×1 at 0.5000 0.5000 0.0000; neighbours 6 O at 2.12–2.18 Å
Fe ×1 at 0.0000 0.0000 0.0000; neighbours 6 O at 2.12–2.16 Å
O ×2 at 0.5000 0.5000 0.7429; neighbours 5 Mg at 2.06–2.12 Å, 1 Mn at 2.18 Å
O ×2 at 0.0000 0.0000 0.7453; neighbours 5 Mg at 2.08–2.12 Å, 1 Fe at 2.16 Å
O ×2 at 0.0000 0.5000 0.0000; neighbours 2 Mn at 2.12 Å, 2 Fe at 2.12 Å, 2 Mg at 2.15 Å
O ×2 at 0.0000 0.5000 0.5000; neighbours 6 Mg at 2.09–2.12 Å
Volume 152.2 Å³ per formula unit, formation energy -44.11 eV per formula unit

Mg14LaBi
Space group P-6m2 (No. 187), 16 atoms in the conventional cell
Cell: a = 6.559 Å, c = 10.482 Å
La ×1 at 0.6667 0.3333 0.0000; neighbours 12 Mg at 3.28 Å
Mg ×3 at 0.6814 0.8407 0.0000; neighbours 10 Mg at 3.13–3.42 Å, 2 La at 3.28 Å
Mg ×3 at 0.6585 0.8293 0.5000; neighbours 10 Mg at 3.19–3.36 Å, 2 Bi at 3.28 Å
Mg ×6 at 0.8352 0.1648 0.2555; neighbours 10 Mg at 3.19–3.32 Å, 1 Bi at 3.20 Å, 1 La at 3.29 Å
Mg ×2 at 0.3333 0.6667 0.2386; neighbours 12 Mg at 3.19–3.30 Å
Bi ×1 at 0.6667 0.3333 0.5000; neighbours 12 Mg at 3.20–3.28 Å
Volume 390.6 Å³ per formula unit, formation energy -0.40 eV per formula unit